Mg6ZnGO8 (P4/mmm), G = Ti, V, Co and Cu (calculated, ±0.03 eV per atom)

| compound | a (Å) | c (Å) | volume per formula unit (Å³) | G–O distance (Å) | formation energy (eV per formula unit) |
| --- | --- | --- | --- | --- | --- |
| Mg6ZnTiO8 | 4.234 | 8.475 | 151.9 | 2.12 | -45.01 |
| Mg6ZnVO8 | 4.217 | 8.429 | 149.9 | 2.11 | -44.99 |
| Mg6ZnCoO8 | 4.203 | 8.410 | 148.6 | 2.10 | -43.44 |
| Mg6ZnCuO8 | 4.211 | 8.338 | 147.8 | 2.05 | -42.22 |


Mg3ZnO4 polymorphs (±1.2 kcal/mol)

a) P4/mmm, 74.4 Å³ per formula unit, energy above the lowest 0.0 kcal/mol; a = 2.974 Å, c = 8.406 Å
   Mg (0.500, 0.500, 0.750): 6 O at 2.10 Å
   Mg (0.000, 0.000, 0.500): 6 O at 2.08–2.10 Å
   Zn (0.000, 0.000, 0.000): 6 O at 2.10–2.12 Å
   O (0.000, 0.000, 0.252): 5 Mg at 2.08–2.10 Å, 1 Zn at 2.12 Å
   O (0.500, 0.500, 0.000): 2 Mg at 2.10 Å, 4 Zn at 2.10 Å
   O (0.500, 0.500, 0.500): 6 Mg at 2.10 Å
b) R-3m, 74.3 Å³ per formula unit, energy above the lowest 0.0 kcal/mol; a = 2.974 Å, c = 29.095 Å
   Mg (0.333, 0.667, 0.417): 6 O at 2.09 Å
   Mg (0.000, 0.000, 0.500): 6 O at 2.10 Å
   Zn (0.333, 0.667, 0.667): 6 O at 2.12 Å
   O (0.333, 0.667, 0.541): 6 Mg at 2.10 Å
   O (0.000, 0.000, 0.624): 3 Mg at 2.09 Å, 3 Zn at 2.12 Å
c) Cmmm, 74.3 Å³ per formula unit, energy above the lowest 0.0 kcal/mol; a = 5.942 Å, b = 8.406 Å, c = 2.975 Å
   Mg (0.000, 0.000, 0.000): 6 O at 2.08 Å
   Mg (0.750, 0.250, 0.500): 6 O at 2.10 Å
   Zn (0.000, 0.500, 0.000): 6 O at 2.12 Å
   O (0.000, 0.248, 0.000): 5 Mg at 2.08–2.10 Å, 1 Zn at 2.12 Å
   O (0.246, 0.000, 0.500): 4 Mg at 2.08–2.10 Å, 2 Zn at 2.12 Å
d) Pm-3m, 74.4 Å³ per formula unit, energy above the lowest 0.0 kcal/mol; a = 4.206 Å
   Mg (0.000, 0.500, 0.500): 6 O at 2.10 Å
   Zn (0.000, 0.000, 0.000): 6 O at 2.10 Å
   O (0.500, 0.000, 0.000): 4 Mg at 2.10 Å, 2 Zn at 2.10 Å
   O (0.500, 0.500, 0.500): 6 Mg at 2.10 Å


Mg14XZn (P-6m2), X = Ti, Zr and Hf (±5 kJ/mol per atom)

compound  a (Å)  c (Å)   volume per formula unit (Å³)  formation energy (kJ/mol)
Mg14TiZn  6.303  10.016  344.6                         63
Mg14ZrZn  6.351  10.041  350.7                         26
Mg14HfZn  6.336  10.048  349.3                         57


Crystal structures (±0.05 eV/atom)

### MgZn
Space group Amm2 (No. 38), 12 atoms in the conventional cell
Cell: a = 4.641 Å, b = 3.080 Å, c = 14.981 Å
Mg ×2 at 0.5000 0.0000 0.6794
Mg ×2 at 0.0000 0.0000 0.8762
Mg ×2 at 0.0000 0.0000 0.5540
Zn ×2 at 0.5000 0.0000 0.9966
Zn ×2 at 0.5000 0.5000 0.8403
Zn ×2 at 0.0000 0.5000 0.7206
Volume 35.7 Å³ per formula unit, formation energy -0.032 eV/atom

---

### Mg2Zn
Space group I4/mmm (No. 139), 6 atoms in the conventional cell
Cell: a = 3.172 Å, c = 11.622 Å
Mg ×4 at 0.0000 0.0000 0.8498
Zn ×2 at 0.0000 0.0000 0.5000
Volume 58.5 Å³ per formula unit, formation energy -0.023 eV/atom

---

### MgZn2
Space group Cmcm (No. 63), 12 atoms in the conventional cell
Cell: a = 2.986 Å, b = 14.635 Å, c = 4.584 Å
Mg ×4 at 0.5000 0.5634 0.7500
Zn ×4 at 0.5000 0.8838 0.7500
Zn ×4 at 0.0000 0.7281 0.7500
Volume 50.1 Å³ per formula unit, formation energy -0.018 eV/atom


MgZn3 polymorphs (±0.6 kcal/mol)

A) P6_3/mmc, 64.0 Å³ per formula unit, energy above the lowest 0.0 kcal/mol; a = 5.749 Å, c = 4.469 Å
   Mg (0.667, 0.333, 0.750): 12 Zn at 2.81–2.87 Å
   Zn (0.675, 0.838, 0.750): 8 Zn at 2.76–2.95 Å, 4 Mg at 2.81–2.87 Å
B) Pm-3m, 64.8 Å³ per formula unit, energy above the lowest 2.0 kcal/mol; a = 4.016 Å
   Mg (0.500, 0.500, 0.500): 12 Zn at 2.84 Å
   Zn (0.000, 0.000, 0.500): 4 Mg at 2.84 Å, 8 Zn at 2.84 Å
C) Imm2, 64.8 Å³ per formula unit, energy above the lowest 4.1 kcal/mol; a = 2.914 Å, b = 9.082 Å, c = 4.901 Å
   Mg (0.500, 0.500, 0.843): 10 Zn at 2.79–2.90 Å, 2 Mg at 2.91 Å
   Zn (0.000, 0.500, 0.331): 8 Zn at 2.78–2.91 Å, 4 Mg at 2.80–2.90 Å
   Zn (0.500, 0.256, 0.496): 9 Zn at 2.78–2.91 Å, 3 Mg at 2.79–2.84 Å


Mg6ZnXO8 (P4/mmm), X = V, Mn, Fe and Cu (±3 kJ/mol per atom)

compound,a (Å),c (Å),volume per formula unit (Å³),X–O distance (Å),formation energy (kJ/mol)
Mg6ZnVO8,4.219,8.420,149.8,2.11,-4342
Mg6ZnMnO8,4.233,8.461,151.6,2.12,-4327
Mg6ZnFeO8,4.209,8.439,149.5,2.10,-4213
Mg6ZnCuO8,4.217,8.321,148.0,2.06,-4071


ZnMnP2O7 polymorphs (±7 kJ/mol)

1) P-1, 122.3 Å³ per formula unit, relative energy 33.3 kJ/mol; a = 6.279 Å, b = 6.582 Å, c = 6.763 Å, α = 79.4 °, β = 63.5 °, γ = 80.2 °
   Mn: 6 O at 2.02–2.57 Å
   Zn: 5 O at 2.02–2.16 Å
   P: 4 O at 1.49–1.62 Å
   O: 1 to 2 P at 1.49–1.62 Å, 0 to 2 Zn at 2.02–2.16 Å, 0 to 2 Mn at 2.02–2.57 Å

2) P2_1/c, 123.7 Å³ per formula unit, relative energy 0.0 kJ/mol; a = 7.027 Å, b = 8.452 Å, c = 9.047 Å, β = 112.9 °
   Mn: 6 O at 2.10–2.21 Å
   Zn: 5 O at 1.95–2.09 Å
   P: 4 O at 1.49–1.60 Å
   O: 1 to 2 P at 1.49–1.60 Å, 0 to 1 Zn at 1.95–2.09 Å, 0 to 2 Mn at 2.10–2.21 Å

3) P-1, 120.2 Å³ per formula unit, relative energy 7.4 kJ/mol; a = 5.327 Å, b = 6.480 Å, c = 7.404 Å, α = 80.4 °, β = 84.6 °, γ = 72.7 °
   Mn: 6 O at 2.10–2.40 Å
   Zn: 6 O at 2.05–2.18 Å
   P: 4 O at 1.51–1.58 Å
   O: 1 to 2 P at 1.51–1.58 Å, 0 to 2 Mn at 2.10–2.40 Å, 0 to 2 Zn at 2.05–2.18 Å


ZnMn3O7 polymorphs (±7 meV/atom)

a) R-3, 116.2 Å³ per formula unit, relative energy 0 meV/atom; a = 7.527 Å, c = 14.212 Å
   Mn (0.862, 0.284, 0.998): 6 O at 1.84–1.96 Å, 2 Mn at 2.80 Å
   Zn (0.667, 0.333, 0.462): 4 O at 1.95 Å
   O (0.428, 0.139, 0.735): 3 Mn at 1.89–1.93 Å
   O (0.279, 0.407, 0.739): 2 Mn at 1.84–1.87 Å, 1 Zn at 1.96 Å
   O (0.667, 0.333, 0.068): 1 Zn at 1.95 Å, 3 Mn at 1.96 Å
b) Pnma, 123.6 Å³ per formula unit, relative energy 301 meV/atom; a = 8.890 Å, b = 10.226 Å, c = 5.441 Å
   Mn (0.709, 0.979, 0.744): 5 O at 1.69–1.92 Å, 1 Mn at 2.81 Å
   Mn (0.764, 0.250, 0.738): 5 O at 1.70–1.90 Å, 2 Mn at 2.81 Å
   Zn (0.023, 0.250, 0.376): 5 O at 1.95–2.30 Å
   O (0.285, 0.879, 0.023): 3 Mn at 1.90–1.92 Å, 1 Zn at 2.30 Å
   O (0.278, 0.882, 0.487): 3 Mn at 1.86–1.90 Å
   O (0.455, 0.250, 0.775): 1 Mn at 1.70 Å, 1 Zn at 1.99 Å
   O (0.031, 0.579, 0.759): 1 Mn at 1.69 Å, 1 Zn at 1.95 Å